Mg6AlSn polymorphs (calculated, from a machine-learned potential, ±1.2 kcal/mol)

A) Amm2, 173.9 Å³ per formula unit, relative energy 0.6 kcal/mol
   Mg: 2 Al at 3.05–3.20 Å, 8 Mg at 3.09–3.21 Å, 2 Sn at 3.13 Å
   Mg: 2 Al at 3.10 Å, 10 Mg at 3.10–3.17 Å
   Mg: 8 Mg at 3.05–3.21 Å, 2 Al at 3.09 Å, 2 Sn at 3.11–3.14 Å
   Mg: 2 Sn at 3.09 Å, 10 Mg at 3.10–3.17 Å
   Al: 10 Mg at 3.05–3.20 Å
   Sn: 10 Mg at 3.09–3.14 Å
B) Amm2, 173.6 Å³ per formula unit, relative energy 0.0 kcal/mol
   Mg: 2 Al at 3.10–3.14 Å, 2 Sn at 3.12 Å, 8 Mg at 3.12–3.21 Å
   Mg: 8 Mg at 3.07–3.30 Å, 2 Al at 3.09 Å, 2 Sn at 3.14 Å
   Mg: 10 Mg at 3.07–3.21 Å, 2 Al at 3.09 Å
   Mg: 10 Mg at 3.10–3.21 Å, 2 Sn at 3.11 Å
   Al: 10 Mg at 3.09–3.14 Å, 2 Sn at 3.21 Å
   Sn: 10 Mg at 3.11–3.14 Å, 2 Al at 3.21 Å

* * *

Mg6AlSnO8 polymorphs (±7 meV/atom)

1) P1, 189.1 Å³ per formula unit, energy above the lowest 65 meV/atom; a = 4.043 Å, b = 6.475 Å, c = 7.226 Å, α = 91.5 °, β = 90.0 °, γ = 90.0 °
   Mg: 5 O at 1.96–2.14 Å
   Al: 5 O at 1.81–2.05 Å
   Sn: 5 O at 2.26–2.94 Å
   O: 0 to 2 Al at 1.81–2.05 Å, 2 to 5 Mg at 1.96–2.14 Å, 0 to 2 Sn at 2.26–2.94 Å
2) P1, 177.0 Å³ per formula unit, energy above the lowest 0 meV/atom; a = 4.062 Å, b = 4.069 Å, c = 10.806 Å, α = 82.6 °, β = 87.5 °, γ = 89.9 °
   Mg: 5 to 6 O at 2.00–2.24 Å
   Al: 6 O at 1.81–2.04 Å
   Sn: 4 O at 2.13–2.75 Å
   O: 0 to 2 Al at 1.81–2.04 Å, 3 to 6 Mg at 2.00–2.24 Å, 0 to 2 Sn at 2.13–2.75 Å

* * *

Mg6AlVO8 polymorphs (±2 kcal/mol)

1) P4/mmm, 151.4 Å³ per formula unit, relative energy 0.0 kcal/mol
   Mg: 6 O at 2.08–2.22 Å
   Al: 6 O at 1.79–2.08 Å
   V: 6 O at 2.08–2.60 Å
   O: 0 to 2 Al at 1.79–2.08 Å, 4 to 6 Mg at 2.08–2.22 Å, 0 to 2 V at 2.08–2.60 Å

2) Amm2, 150.9 Å³ per formula unit, relative energy 2.5 kcal/mol
   Mg: 6 O at 2.05–2.13 Å
   Al: 4 O at 1.80–2.07 Å
   V: 6 O at 2.13–2.23 Å
   O: 0 to 1 Al at 1.80–2.07 Å, 2 to 6 Mg at 2.05–2.13 Å, 0 to 2 V at 2.13–2.23 Å

* * *

Mg6BCO8 polymorphs (±7 meV/atom)

1) Cm, 180.0 Å³ per formula unit, relative energy 0 meV/atom
   Mg: 4 to 5 O at 1.89–2.27 Å
   B: 3 O at 1.33–1.40 Å
   C: 2 O at 1.37–1.43 Å
   O: 0 to 1 B at 1.33–1.40 Å, 1 to 4 Mg at 1.89–2.27 Å, 0 to 1 C at 1.37–1.43 Å

2) Pm, 142.8 Å³ per formula unit, relative energy 13 meV/atom
   Mg: 6 O at 2.02–2.35 Å
   B: 4 O at 1.48–1.50 Å
   C: 2 O at 1.44 Å
   O: 0 to 1 B at 1.48–1.50 Å, 4 to 6 Mg at 2.02–2.35 Å, 0 to 1 C at 1.44 Å

* * *

Mg6BSb polymorphs (±5 kJ/mol)

a) Pm, 175.2 Å³ per formula unit, energy above the lowest 0.0 kJ/mol; a = 6.062 Å, b = 4.156 Å, c = 7.391 Å, β = 109.7 °
   Mg (0.755, 0.500, 0.048): 1 B at 2.40 Å, 2 Sb at 2.93 Å, 7 Mg at 2.94–3.48 Å
   Mg (0.271, 0.500, 0.172): 1 B at 2.32 Å, 6 Mg at 2.94–3.36 Å, 2 Sb at 2.98 Å
   Mg (0.971, 0.500, 0.533): 1 B at 2.34 Å, 7 Mg at 3.01–3.38 Å, 2 Sb at 3.03 Å
   Mg (0.784, 0.000, 0.764): 2 B at 2.45 Å, 7 Mg at 2.79–3.45 Å, 1 Sb at 3.37 Å
   Mg (0.270, 0.000, 0.867): 2 B at 2.61 Å, 9 Mg at 2.79–3.48 Å, 1 Sb at 3.14 Å
   Mg (0.298, 0.000, 0.474): 1 Sb at 2.89 Å, 6 Mg at 2.97–3.01 Å
   B (0.007, 0.500, 0.859): 7 Mg at 2.32–2.61 Å
   Sb (0.644, 0.000, 0.283): 9 Mg at 2.89–3.37 Å

b) Amm2, 162.2 Å³ per formula unit, energy above the lowest 39.9 kJ/mol; a = 4.034 Å, b = 8.472 Å, c = 9.494 Å
   Mg (0.500, 0.744, 0.143): 1 B at 2.44 Å, 8 Mg at 2.90–3.26 Å, 2 Sb at 3.14–3.22 Å
   Mg (0.000, 0.827, 0.884): 2 B at 2.68 Å, 8 Mg at 2.93–3.46 Å, 2 Sb at 3.43 Å
   Mg (0.000, 0.500, 0.117): 2 B at 2.54 Å, 6 Mg at 2.90–2.93 Å, 2 Sb at 3.01 Å
   Mg (0.000, 0.500, 0.666): 2 Sb at 2.88 Å, 8 Mg at 2.97–3.46 Å
   B (0.500, 0.500, 0.280): 8 Mg at 2.44–2.68 Å
   Sb (0.500, 0.500, 0.882): 12 Mg at 2.88–3.43 Å

* * *

Mg6BSiO8 polymorphs (±2 kcal/mol)

A) Amm2, 159.5 Å³ per formula unit, relative energy 0.5 kcal/mol
   Mg: 4 to 6 O at 1.98–2.40 Å
   Si: 4 O at 1.60–1.64 Å
   B: 2 O at 1.46 Å
   O: 0 to 1 Si at 1.60–1.64 Å, 2 to 6 Mg at 1.98–2.40 Å, 0 to 1 B at 1.46 Å
B) P1, 160.7 Å³ per formula unit, relative energy 0.0 kcal/mol
   Mg: 5 to 6 O at 1.96–2.51 Å
   Si: 3 O at 1.71–1.90 Å
   B: 3 O at 1.40–1.53 Å
   O: 1 to 6 Mg at 1.96–2.51 Å, 0 to 1 Si at 1.71–1.90 Å, 0 to 1 B at 1.40–1.53 Å